Mixtures of solids and their lowest-energy products at 0 K (computed)

Sb2Se3 + SnSe2: no products of lower energy found
GeI2 + Be = Ge + BeI2   -1.25 ± 0.08 eV
CCl4 + 2 Sr = C + 2 SrCl2   -15.89 ± 0.14 eV
PCl5 + SbCl3: no products of lower energy found
CdO + Bi: no products of lower energy found
8 TmBr3 + 6 Zr = 8 TmBr2 + 5 ZrBr + ZrBr3   -3.12 ± 0.7 eV
Dy2S3 + Sc = 2 DyS + ScS   -1.35 ± 0.2 eV
CdCl2 + Pd: no products of lower energy found
ZnO + PdO: no products of lower energy found
3 HfCl4 + 4 Tm = 3 Hf + 4 TmCl3   -10.39 ± 0.4 eV

---

SnTe + ZrTe2: no products of lower energy found
Pr2Te3 + Li2Te: no products of lower energy found
SrI2 + Zr: no products of lower energy found
CF4 + InF3: no products of lower energy found
EuBr2 + TmBr3: no products of lower energy found
NiSe + ReSe2: no products of lower energy found